# Relaxed crystal structures (computed, from a machine-learned potential, ±0.03 eV per atom)

### Li2NbP2O8
Space group Pmc2_1 (No. 26), 26 atoms in the conventional cell
Cell: a = 5.880 Å, b = 4.870 Å, c = 9.898 Å
Li ×2 at 0.5000 0.1866 0.4439; neighbours 4 O at 1.91–2.07 Å
Li ×2 at 0.5000 0.7742 0.2666; neighbours 6 O at 1.97–2.37 Å
Nb ×2 at 0.0000 0.3274 0.2290; neighbours 6 O at 1.96–2.16 Å
P ×2 at 0.0000 0.9051 0.4193; neighbours 4 O at 1.52–1.56 Å
P ×2 at 0.5000 0.3271 0.0899; neighbours 4 O at 1.50–1.58 Å
O ×4 at 0.7963 0.0550 0.3514; neighbours 1 P at 1.56 Å, 2 Li at 2.07–2.37 Å, 1 Nb at 2.16 Å
O ×2 at 0.0000 0.0513 0.0716; neighbours 1 P at 1.52 Å, 1 Nb at 2.06 Å
O ×2 at 0.0000 0.6000 0.3877; neighbours 1 P at 1.52 Å, 1 Nb at 2.06 Å
O ×4 at 0.2950 0.4673 0.1671; neighbours 1 P at 1.58 Å, 1 Nb at 1.96 Å, 1 Li at 2.16 Å
O ×2 at 0.5000 0.0226 0.1093; neighbours 1 P at 1.50 Å, 2 Li at 1.93–1.97 Å
O ×2 at 0.5000 0.5788 0.4458; neighbours 1 P at 1.50 Å, 2 Li at 1.91–2.01 Å
Volume 141.7 Å³ per formula unit, formation energy −33.84 eV per formula unit

---

### LiTi3NbP6O24
Space group R3 (No. 146), 105 atoms in the conventional cell
Cell: a = 8.468 Å, c = 21.624 Å
Li ×3 at 0.3333 0.6667 0.6489; neighbours 3 O at 2.07 Å
Ti ×3 at 0.3333 0.6667 0.5206; neighbours 6 O at 1.87–1.99 Å
Ti ×3 at 0.0000 0.0000 0.6395; neighbours 6 O at 1.90–1.96 Å
Ti ×3 at 0.0000 0.0000 0.3598; neighbours 6 O at 1.91–1.94 Å
Nb ×3 at 0.6667 0.3333 0.4764; neighbours 6 O at 1.93–1.97 Å
P ×9 at 0.6581 0.6171 0.5870; neighbours 4 O at 1.51–1.55 Å
P ×9 at 0.0517 0.6675 0.4146; neighbours 4 O at 1.51–1.55 Å
O ×9 at 0.3838 0.5119 0.3601; neighbours 1 P at 1.51 Å, 1 Ti at 1.96 Å
O ×9 at 0.5073 0.6646 0.5822; neighbours 1 P at 1.52 Å, 1 Ti at 1.99 Å, 1 Li at 2.07 Å
O ×9 at 0.8435 0.7893 0.5923; neighbours 1 P at 1.52 Å, 1 Ti at 1.90 Å
O ×9 at 0.6634 0.5202 0.5267; neighbours 1 P at 1.55 Å, 1 Nb at 1.93 Å
O ×9 at 0.1490 0.6714 0.4748; neighbours 1 P at 1.53 Å, 1 Ti at 1.87 Å
O ×9 at 0.8495 0.5166 0.4204; neighbours 1 P at 1.55 Å, 1 Nb at 1.97 Å
O ×9 at 0.0608 0.8500 0.4083; neighbours 1 P at 1.51 Å, 1 Ti at 1.91 Å
O ×9 at 0.5126 0.1265 0.6407; neighbours 1 P at 1.51 Å, 1 Ti at 1.94 Å
Volume 447.7 Å³ per formula unit, formation energy −97.20 eV per formula unit

---

### Li2NbVP2O10
Space group Pnna (No. 52), 64 atoms in the conventional cell
Cell: a = 12.737 Å, b = 10.583 Å, c = 6.384 Å
Li ×4 at 0.5000 0.0000 0.5000; neighbours 4 O at 2.11–2.24 Å
Li ×4 at 0.3554 0.2500 0.2500; neighbours 4 O at 1.96–2.10 Å
Nb ×4 at 0.6163 0.2500 0.7500; neighbours 6 O at 1.83–2.15 Å
V ×4 at 0.5000 0.0000 0.0000; neighbours 6 O at 1.96–2.06 Å
P ×4 at 0.4369 0.7500 0.7500; neighbours 4 O at 1.52–1.54 Å
P ×4 at 0.7500 0.0000 0.9142; neighbours 4 O at 1.52–1.56 Å
O ×8 at 0.4754 0.8827 0.2378; neighbours 1 Nb at 1.83 Å, 1 V at 1.99 Å, 1 Li at 2.11 Å
O ×8 at 0.7543 0.8795 0.7743; neighbours 1 P at 1.56 Å, 1 Li at 1.96 Å, 1 Nb at 2.15 Å
O ×8 at 0.8483 0.0077 0.0491; neighbours 1 P at 1.52 Å, 1 V at 1.96 Å
O ×8 at 0.5105 0.8646 0.7682; neighbours 1 P at 1.54 Å, 1 V at 2.06 Å, 2 Li at 2.10–2.24 Å
O ×8 at 0.3666 0.7663 0.5592; neighbours 1 P at 1.52 Å, 1 Nb at 1.99 Å
Volume 215.2 Å³ per formula unit, formation energy −42.21 eV per formula unit